Crystal structures (computed, machine-learned potential, ±0.05 eV per atom)

KNaZrH4Si3O11
Space group Pna2_1 (No. 33), 84 atoms in the conventional cell
Cell: a = 12.956 Å, b = 6.714 Å, c = 11.726 Å
K ×4 at 0.8521 0.9103 0.2518; neighbours 7 O at 2.63–3.35 Å
Na ×4 at 0.6055 0.8295 0.4982; neighbours 6 O at 2.36–2.61 Å
Zr ×4 at 0.5540 0.1470 0.2496; neighbours 6 O at 2.06–2.11 Å
Si ×4 at 0.6107 0.6454 0.2133; neighbours 4 O at 1.60–1.64 Å
Si ×4 at 0.2883 0.1131 0.2800; neighbours 4 O at 1.60–1.65 Å
Si ×4 at 0.9161 0.3898 0.4978; neighbours 4 O at 1.61–1.63 Å
H ×4 at 0.6696 0.2667 0.0130; neighbours 1 O at 0.97 Å
H ×4 at 0.6842 0.4922 0.0097; neighbours 1 O at 0.97 Å
H ×4 at 0.6933 0.4552 0.4862; neighbours 1 O at 0.97 Å
H ×4 at 0.5816 0.3809 0.4864; neighbours 1 O at 0.97 Å
O ×4 at 0.8739 0.9823 0.0195; neighbours 2 H at 0.97 Å, 1 Na at 2.36 Å, 1 K at 2.78 Å
O ×4 at 0.5715 0.0858 0.0753; neighbours 1 Si at 1.61 Å, 1 Zr at 2.10 Å, 1 Na at 2.53 Å
O ×4 at 0.6097 0.6952 0.0760; neighbours 2 Si at 1.63 Å
O ×4 at 0.8951 0.3624 0.2129; neighbours 1 Si at 1.60 Å, 1 Zr at 2.10 Å, 1 Na at 2.53 Å, 1 K at 3.12 Å
O ×4 at 0.5418 0.4522 0.2355; neighbours 1 Si at 1.60 Å, 1 Zr at 2.06 Å, 1 K at 2.63 Å
O ×4 at 0.7314 0.5933 0.2416; neighbours 2 Si at 1.63 Å, 1 K at 2.64 Å
O ×4 at 0.7105 0.2021 0.2682; neighbours 1 Si at 1.60 Å, 1 Zr at 2.07 Å, 1 K at 2.69 Å
O ×4 at 0.5741 0.8400 0.2812; neighbours 1 Si at 1.60 Å, 1 Zr at 2.11 Å, 1 Na at 2.58 Å, 1 K at 3.35 Å
O ×4 at 0.8152 0.4187 0.4161; neighbours 2 Si at 1.63 Å
O ×4 at 0.5176 0.1538 0.4233; neighbours 1 Si at 1.61 Å, 1 Zr at 2.09 Å, 1 Na at 2.61 Å
O ×4 at 0.7870 0.8696 0.4794; neighbours 2 H at 0.97 Å, 1 Na at 2.38 Å, 1 K at 2.81 Å
Volume 255.0 Å³ per formula unit, formation energy -54.27 eV per formula unit

BaZrAs2O8
Space group C2/m (No. 12), 24 atoms in the conventional cell
Cell: a = 8.551 Å, b = 5.561 Å, c = 7.940 Å, β = 93.69 °
Ba ×2 at 0.5000 0.5000 0.5000; neighbours 10 O at 2.77–3.28 Å
Zr ×2 at 0.5000 0.5000 0.0000; neighbours 6 O at 2.03–2.10 Å
As ×4 at 0.3703 0.0000 0.2184; neighbours 4 O at 1.65–1.69 Å
O ×4 at 0.3078 0.0000 0.4109; neighbours 1 As at 1.65 Å, 3 Ba at 2.77–3.28 Å
O ×8 at 0.4817 0.2476 0.1941; neighbours 1 As at 1.69 Å, 1 Zr at 2.10 Å, 1 Ba at 2.80 Å
O ×4 at 0.2346 0.0000 0.0574; neighbours 1 As at 1.67 Å, 1 Zr at 2.03 Å
Volume 188.4 Å³ per formula unit, formation energy -30.11 eV per formula unit

MgMoW3Te4Se2S2
Space group Cm (No. 8), 26 atoms in the conventional cell
Cell: a = 5.836 Å, b = 3.370 Å, c = 39.457 Å, β = 92.95 °
Mg ×2 at 0.9130 0.0000 0.3689; neighbours 1 S at 2.63 Å, 1 Se at 2.89 Å
Te ×2 at 0.3574 0.0000 0.7032; neighbours 3 W at 2.69 Å
Te ×2 at 0.9687 0.5000 0.0520; neighbours 3 W at 2.69 Å
Te ×2 at 0.0017 0.5000 0.1466; neighbours 3 W at 2.70 Å
Te ×2 at 0.3245 0.0000 0.6087; neighbours 3 W at 2.69 Å
Mo ×2 at 0.0429 0.5000 0.2645; neighbours 6 S at 2.45 Å
W ×2 at 0.8185 0.0000 0.0993; neighbours 6 Te at 2.69 Å, 6 W at 3.37 Å
W ×2 at 0.7848 0.5000 0.4840; neighbours 6 Se at 2.54 Å
W ×2 at 0.0076 0.0000 0.6560; neighbours 6 Te at 2.69 Å, 6 W at 3.37 Å
Se ×2 at 0.9370 0.0000 0.4424; neighbours 3 W at 2.55 Å, 1 Mg at 2.89 Å
Se ×2 at 0.9660 0.0000 0.5256; neighbours 3 W at 2.54 Å
S ×2 at 0.8894 0.0000 0.3022; neighbours 3 Mo at 2.45 Å, 1 Mg at 2.63 Å
S ×2 at 0.8631 0.0000 0.2268; neighbours 3 Mo at 2.45 Å
Volume 387.5 Å³ per formula unit, formation energy -4.49 eV per formula unit